Crystal structures (calculated, from a machine-learned potential, ±0.05 eV/atom)

### Mg2In
Space group P-62m (No. 189), 9 atoms in the conventional cell
Cell: a = 8.235 Å, c = 3.443 Å
Mg ×3; neighbours 4 In at 2.94 Å, 8 Mg at 3.27–3.44 Å
Mg ×3; neighbours 5 In at 3.06–3.12 Å, 8 Mg at 3.27–3.44 Å
In ×1; neighbours 9 Mg at 2.94–3.06 Å, 2 In at 3.44 Å
In ×2; neighbours 9 Mg at 2.94–3.12 Å, 2 In at 3.44 Å
Volume 67.4 Å³ per formula unit, formation energy -0.114 eV/atom

### MgIn3
Space group Pm-3m (No. 221), 4 atoms in the conventional cell
Cell: a = 4.567 Å
Mg ×1; neighbours 12 In at 3.23 Å
In ×3; neighbours 8 In at 3.23 Å, 4 Mg at 3.23 Å
Volume 95.2 Å³ per formula unit, formation energy -0.063 eV/atom
Same arrangement of atoms: MgSn3, MgZr3, Nd3Eu, CaTb3

### MgIn2
Space group Immm (No. 71), 6 atoms in the conventional cell
Cell: a = 3.340 Å, b = 4.372 Å, c = 9.694 Å
Mg ×2; neighbours 10 In at 3.18–3.25 Å, 2 Mg at 3.34 Å
In ×4; neighbours 5 Mg at 3.18–3.25 Å, 7 In at 3.19–3.34 Å
Volume 70.8 Å³ per formula unit, formation energy -0.065 eV/atom

### MgIn2
Space group Fd-3m (No. 227), 24 atoms in the conventional cell
Cell: a = 8.494 Å
Mg ×8; neighbours 12 In at 3.52 Å
In ×16; neighbours 6 In at 3.00 Å, 6 Mg at 3.52 Å
Volume 76.6 Å³ per formula unit, formation energy 0.100 eV/atom

### MgIn3
Space group C2/m (No. 12), 8 atoms in the conventional cell
Cell: a = 10.351 Å, b = 4.516 Å, c = 4.516 Å, β = 115.42 °
Mg ×2; neighbours 12 In at 3.19–3.26 Å
In ×4; neighbours 8 In at 3.19–3.26 Å, 4 Mg at 3.24–3.26 Å
In ×2; neighbours 4 Mg at 3.19 Å, 8 In at 3.23–3.26 Å
Volume 95.3 Å³ per formula unit, formation energy -0.058 eV/atom

### MgIn2
Space group Amm2 (No. 38), 12 atoms in the conventional cell
Cell: a = 5.136 Å, b = 3.365 Å, c = 16.637 Å
Mg ×2; neighbours 8 In at 3.18–3.23 Å, 4 Mg at 3.26–3.37 Å
Mg ×2; neighbours 8 In at 3.18–3.25 Å, 4 Mg at 3.26–3.37 Å
In ×2; neighbours 2 Mg at 3.18 Å, 10 In at 3.20–3.37 Å
In ×2; neighbours 4 Mg at 3.18 Å, 8 In at 3.20–3.37 Å
In ×2; neighbours 6 Mg at 3.19 Å, 6 In at 3.21–3.37 Å
In ×2; neighbours 8 In at 3.20–3.37 Å, 4 Mg at 3.23–3.25 Å
Volume 71.9 Å³ per formula unit, formation energy -0.038 eV/atom

### Mg3In
Space group I4/mmm (No. 139), 8 atoms in the conventional cell
Cell: a = 4.481 Å, c = 8.890 Å
Mg ×2; neighbours 8 Mg at 3.16 Å, 4 In at 3.17 Å
Mg ×4; neighbours 4 In at 3.16 Å, 8 Mg at 3.16 Å
In ×2; neighbours 12 Mg at 3.16 Å
Volume 89.3 Å³ per formula unit, formation energy -0.081 eV/atom
Same arrangement of atoms: Ni3Ag, Pd3Zn, PmNd3, Mg3Cr

### MgIn2
Space group Cm (No. 8), 12 atoms in the conventional cell
Cell: a = 11.630 Å, b = 3.361 Å, c = 7.617 Å, β = 105.36 °
Mg ×2; neighbours 8 In at 3.12–3.26 Å, 4 Mg at 3.35 Å
Mg ×2; neighbours 8 In at 3.09–3.22 Å, 4 Mg at 3.35 Å
In ×2; neighbours 9 In at 3.14–3.36 Å, 3 Mg at 3.20–3.26 Å
In ×2; neighbours 8 In at 3.14–3.36 Å, 4 Mg at 3.14–3.19 Å
In ×2; neighbours 4 Mg at 3.09–3.22 Å, 8 In at 3.24–3.36 Å
In ×2; neighbours 5 Mg at 3.12–3.22 Å, 7 In at 3.22–3.36 Å
Volume 71.8 Å³ per formula unit, formation energy -0.043 eV/atom

---

Crystal structures (±1.2 kcal/mol per atom)

### MgIn5
Space group P-62m (No. 189), 6 atoms in the conventional cell
Cell: a = 5.655 Å, c = 5.361 Å
Mg ×1 at 0.0000 0.0000 0.0000
In ×2 at 0.3333 0.6667 0.0000
In ×3 at 0.0000 0.6724 0.5000
Volume 148.5 Å³ per formula unit, formation energy −2 kcal/mol
Same arrangement of atoms: Zr5Sn, MgTi5, MgPt5, MgGa5

### Mg3In
Space group Pm-3m (No. 221), 4 atoms in the conventional cell
Cell: a = 4.459 Å
Mg ×3 at 0.5000 0.5000 0.0000
In ×1 at 0.0000 0.0000 0.0000
Volume 88.6 Å³ per formula unit, formation energy −9 kcal/mol
Same arrangement of atoms: Sr3Zr, Rb3Sm, Sn3Sb, Al3As

### MgIn
Space group R-3m (No. 166), 6 atoms in the conventional cell
Cell: a = 3.345 Å, c = 14.204 Å
Mg ×3 at 0.3333 0.6667 0.1667
In ×3 at 0.6667 0.3333 0.3333
Volume 45.8 Å³ per formula unit, formation energy −5 kcal/mol
Same arrangement of atoms: PdGa

### Mg5In
Space group Amm2 (No. 38), 12 atoms in the conventional cell
Cell: a = 5.135 Å, b = 3.240 Å, c = 16.258 Å
Mg ×2 at 0.5000 0.5000 0.4996
Mg ×2 at 0.5000 0.5000 0.1677
Mg ×2 at 0.5000 0.0000 0.3343
Mg ×2 at 0.0000 0.5000 0.0552
Mg ×2 at 0.0000 0.5000 0.3871
In ×2 at 0.0000 0.0000 0.2223
Volume 135.2 Å³ per formula unit, formation energy −6 kcal/mol

### MgIn2
Space group I4/mmm (No. 139), 6 atoms in the conventional cell
Cell: a = 3.285 Å, c = 13.051 Å
Mg ×2 at 0.5000 0.5000 0.5000
In ×4 at 0.0000 0.0000 0.3387
Volume 70.4 Å³ per formula unit, formation energy −4 kcal/mol

### MgIn3
Space group Imm2 (No. 44), 8 atoms in the conventional cell
Cell: a = 3.376 Å, b = 10.621 Å, c = 5.402 Å
Mg ×2 at 0.5000 0.5000 0.1662
In ×4 at 0.0000 0.7436 0.0057
In ×2 at 0.5000 0.0000 0.1558
Volume 96.8 Å³ per formula unit, formation energy −3 kcal/mol